Relaxed crystal structures (computed, ±0.05 eV per atom)

Ca3Cr3N5
Space group P-1 (No. 2), 22 atoms in the conventional cell
Cell: a = 5.617 Å, b = 6.910 Å, c = 8.278 Å, α = 108.14 °, β = 105.28 °, γ = 95.59 °
Ca ×2 at 0.8123 0.4256 0.6097; neighbours 6 N at 2.38–3.13 Å
Ca ×2 at 0.6701 0.8689 0.8862; neighbours 6 N at 2.44–2.81 Å
Ca ×2 at 0.6551 0.6678 0.2015; neighbours 6 N at 2.35–3.08 Å
Cr ×2 at 0.9033 0.3224 0.9670; neighbours 4 N at 1.83–1.93 Å, 1 Cr at 2.42 Å
Cr ×2 at 0.7021 0.9566 0.5697; neighbours 4 N at 1.91–1.96 Å, 2 Cr at 2.48–2.50 Å
Cr ×2 at 0.1195 0.8776 0.7026; neighbours 4 N at 1.85–1.91 Å, 1 Cr at 2.50 Å
N ×2 at 0.9689 0.1055 0.7951; neighbours 3 Cr at 1.86–1.95 Å, 4 Ca at 2.49–3.13 Å
N ×2 at 0.8362 0.7097 0.5066; neighbours 2 Cr at 1.90 Å, 3 Ca at 2.37–2.55 Å
N ×2 at 0.7533 0.5340 0.9017; neighbours 2 Cr at 1.91–1.93 Å, 4 Ca at 2.35–2.59 Å
N ×2 at 0.3933 0.9344 0.6249; neighbours 3 Cr at 1.87–1.96 Å, 3 Ca at 2.50–2.75 Å
N ×2 at 0.2252 0.7722 0.8839; neighbours 2 Cr at 1.83–1.85 Å, 4 Ca at 2.51–3.08 Å
Volume 144.4 Å³ per formula unit, formation energy -7.99 eV per formula unit

Ca2CrNbO6
Space group P2_1/c (No. 14), 20 atoms in the conventional cell
Cell: a = 5.386 Å, b = 5.495 Å, c = 9.359 Å, β = 124.95 °
Ca ×4 at 0.7610 0.5450 0.7512; neighbours 9 O at 2.33–3.10 Å
Nb ×2 at 0.5000 0.0000 0.5000; neighbours 6 O at 1.97 Å
Cr ×2 at 0.0000 0.0000 0.0000; neighbours 6 O at 1.97 Å
O ×4 at 0.1644 0.2929 0.9582; neighbours 1 Nb at 1.98 Å, 1 Cr at 1.98 Å, 3 Ca at 2.36–2.66 Å
O ×4 at 0.2503 0.7916 0.9562; neighbours 1 Nb at 1.98 Å, 1 Cr at 1.98 Å, 3 Ca at 2.36–2.70 Å
O ×4 at 0.6679 0.9775 0.7500; neighbours 1 Nb at 1.97 Å, 1 Cr at 1.97 Å, 3 Ca at 2.33–3.10 Å
Volume 113.5 Å³ per formula unit, formation energy -30.76 eV per formula unit

CaNd3Cr4O16
Space group C222 (No. 21), 48 atoms in the conventional cell
Cell: a = 10.153 Å, b = 10.414 Å, c = 6.346 Å
Ca ×2 at 0.5000 0.5000 0.5000; neighbours 8 O at 2.39–2.52 Å
Nd ×2 at 0.0000 0.5000 0.0000; neighbours 8 O at 2.39–2.46 Å
Nd ×4 at 0.2500 0.2500 0.7470; neighbours 8 O at 2.38–2.46 Å
Cr ×4 at 0.7500 0.2500 0.7488; neighbours 4 O at 1.69–1.71 Å
Cr ×2 at 0.5000 0.0000 0.5000; neighbours 4 O at 1.70 Å
Cr ×2 at 0.5000 0.5000 0.0000; neighbours 4 O at 1.65 Å
O ×8 at 0.6553 0.1662 0.9246; neighbours 1 Cr at 1.71 Å, 2 Nd at 2.39–2.46 Å
O ×8 at 0.6559 0.6644 0.4210; neighbours 1 Cr at 1.69 Å, 1 Ca at 2.39 Å, 1 Nd at 2.45 Å
O ×8 at 0.9049 0.5844 0.6721; neighbours 1 Cr at 1.70 Å, 2 Nd at 2.38–2.46 Å
O ×8 at 0.4093 0.5877 0.1598; neighbours 1 Cr at 1.65 Å, 1 Nd at 2.41 Å, 1 Ca at 2.52 Å
Volume 335.4 Å³ per formula unit, formation energy -63.39 eV per formula unit

---

Relaxed crystal structures (±0.03 eV/atom)

CaNdCrO4
Space group I4mm (No. 107), 14 atoms in the conventional cell
Cell: a = 3.793 Å, c = 11.915 Å
Ca ×2 at 0.5000 0.5000 0.1412; neighbours 9 O at 2.26–2.71 Å
Nd ×2 at 0.0000 0.0000 0.3587; neighbours 9 O at 2.23–2.70 Å
Cr ×2 at 0.0000 0.0000 0.0041; neighbours 6 O at 1.90–2.06 Å
O ×4 at 0.0000 0.5000 0.4968; neighbours 2 Cr at 1.90 Å, 2 Nd at 2.51 Å, 2 Ca at 2.56 Å
O ×2 at 0.5000 0.5000 0.3312; neighbours 1 Cr at 2.06 Å, 1 Ca at 2.26 Å, 4 Nd at 2.70 Å
O ×2 at 0.0000 0.0000 0.1713; neighbours 1 Cr at 1.99 Å, 1 Nd at 2.23 Å, 4 Ca at 2.71 Å
Volume 85.7 Å³ per formula unit, formation energy -3.145 eV/atom

CaNdCrO4
Space group C2/m (No. 12), 28 atoms in the conventional cell
Cell: a = 11.834 Å, b = 5.340 Å, c = 5.475 Å, β = 90.42 °
Ca ×4 at 0.1413 0.0000 0.5121; neighbours 9 O at 2.28–3.11 Å
Nd ×4 at 0.3580 0.0000 0.0186; neighbours 9 O at 2.26–3.19 Å
Cr ×2 at 0.5000 0.0000 0.5000; neighbours 6 O at 1.93–2.03 Å
Cr ×2 at 0.5000 0.5000 0.0000; neighbours 6 O at 1.92–2.03 Å
O ×4 at 0.3309 0.0000 0.4381; neighbours 1 Cr at 2.03 Å, 3 Ca at 2.28–2.70 Å, 2 Nd at 2.32–3.19 Å
O ×4 at 0.1698 0.0000 0.9478; neighbours 1 Cr at 2.03 Å, 3 Nd at 2.26–2.70 Å, 2 Ca at 2.41–3.11 Å
O ×8 at 0.0184 0.7463 0.2454; neighbours 2 Cr at 1.92 Å, 2 Nd at 2.45–2.62 Å, 2 Ca at 2.46–2.69 Å
Volume 86.5 Å³ per formula unit, formation energy -3.149 eV/atom

CaNdCrZrO6
Space group F-43m (No. 216), 40 atoms in the conventional cell
Cell: a = 7.891 Å
Ca ×4 at 0.5000 0.5000 0.5000; neighbours 12 O at 2.79 Å
Nd ×4 at 0.0000 0.0000 0.0000; neighbours 12 O at 2.79 Å
Zr ×4 at 0.2500 0.2500 0.7500; neighbours 6 O at 2.03 Å
Cr ×4 at 0.2500 0.2500 0.2500; neighbours 6 O at 1.92 Å
O ×24 at 0.9934 0.2500 0.7500; neighbours 1 Cr at 1.92 Å, 1 Zr at 2.03 Å, 2 Ca at 2.79 Å, 2 Nd at 2.79 Å
Volume 122.9 Å³ per formula unit, formation energy -3.224 eV/atom

CaNiCrP2O9
Space group Pnma (No. 62), 56 atoms in the conventional cell
Cell: a = 13.964 Å, b = 6.367 Å, c = 7.363 Å
Ca ×4 at 0.7784 0.7500 0.3713; neighbours 7 O at 2.29–3.09 Å
Cr ×4 at 0.8836 0.7500 0.8448; neighbours 6 O at 1.69–2.12 Å
Ni ×4 at 0.0000 0.5000 0.5000; neighbours 6 O at 2.01–2.07 Å
P ×4 at 0.9399 0.2500 0.8488; neighbours 4 O at 1.51–1.54 Å
P ×4 at 0.6942 0.7500 0.8930; neighbours 4 O at 1.52–1.56 Å
O ×8 at 0.3663 0.0519 0.1010; neighbours 1 P at 1.52 Å, 1 Ni at 2.04 Å, 1 Ca at 2.29 Å
O ×4 at 0.4910 0.2500 0.8343; neighbours 1 P at 1.53 Å, 2 Ni at 2.01 Å
O ×4 at 0.9453 0.7500 0.6478; neighbours 1 Cr at 1.69 Å, 2 Ni at 2.07 Å, 1 Ca at 3.09 Å
O ×4 at 0.7585 0.7500 0.7189; neighbours 1 P at 1.56 Å, 1 Cr at 1.98 Å, 1 Ca at 2.57 Å
O ×8 at 0.3718 0.4393 0.6381; neighbours 1 P at 1.54 Å, 1 Cr at 1.99 Å, 1 Ca at 2.42 Å
O ×4 at 0.2730 0.7500 0.4586; neighbours 1 P at 1.55 Å, 1 Cr at 2.12 Å, 1 Ca at 2.43 Å
O ×4 at 0.4854 0.7500 0.4963; neighbours 1 P at 1.51 Å, 1 Cr at 1.84 Å
Volume 163.7 Å³ per formula unit, formation energy -2.506 eV/atom